Cu–Cl compounds (calculated, ±3 kJ/mol per atom of the compound)

compound,Cl per Cu,formation energy per Cu (kJ/mol),formation energy per Cl (kJ/mol)
CuCl,1.00,-136,-136
CuCl2,2.00,-218,-109

2 CuCl + Cl2 -> 2 CuCl2: -165 ± 11 kJ/mol, or -82 per Cl

---

Dy–S compounds (±0.03 eV per atom of the compound)

{"compound": "DyS", "S per Dy": "1.00", "formation energy per Dy (eV)": "-4.58", "formation energy per S (eV)": "-4.58"}
{"compound": "Dy3S4", "S per Dy": "1.33", "formation energy per Dy (eV)": "-5.54", "formation energy per S (eV)": "-4.16"}
{"compound": "Dy5S7", "S per Dy": "1.40", "formation energy per Dy (eV)": "-5.75", "formation energy per S (eV)": "-4.11"}
{"compound": "Dy2S3", "S per Dy": "1.50", "formation energy per Dy (eV)": "-5.99", "formation energy per S (eV)": "-3.99"}

3 DyS + S → Dy3S4: -2.88 ± 0.2 eV, or -2.88 per S
2 Dy5S7 + S -> 5 Dy2S3: -2.44 ± 0.9 eV, or -2.44 per S

---

Dy–Se compounds

DySe: Se per Dy 1.00; formation energy per Dy -4.10 eV; formation energy per Se -4.10 eV. Dy3Se4: Se per Dy 1.33; formation energy per Dy -5.02 eV; formation energy per Se -3.77 eV. Dy2Se3: Se per Dy 1.50; formation energy per Dy -5.43 eV; formation energy per Se -3.62 eV. DySe2: Se per Dy 2.00; formation energy per Dy -5.47 eV; formation energy per Se -2.73 eV.

3 DySe + Se -> Dy3Se4: -2.75 ± 0.3 eV, or -2.75 per Se
2 Dy3Se4 + Se → 3 Dy2Se3: -2.44 ± 0.6 eV, or -2.44 per Se
Dy2Se3 + Se → 2 DySe2: -0.09 ± 0.2 eV, or -0.09 per Se